# Relaxed crystal structures (computed, machine-learned potential, ±0.7 kcal/mol per atom)

Li2Ca4Si4O13
Space group P-1 (No. 2), 46 atoms in the conventional cell
Cell: a = 7.159 Å, b = 8.200 Å, c = 10.418 Å, α = 70.74 °, β = 89.65 °, γ = 77.86 °
Li ×2 at 0.7408 0.4082 0.5913; neighbours 4 O at 1.82–2.14 Å
Li ×2 at 0.2714 0.5697 0.8920; neighbours 3 O at 1.93–2.01 Å
Ca ×2 at 0.0743 0.2135 0.4015; neighbours 7 O at 2.33–2.88 Å
Ca ×2 at 0.0797 0.2005 0.0022; neighbours 6 O at 2.25–2.47 Å
Ca ×2 at 0.5721 0.2055 0.3957; neighbours 7 O at 2.33–3.04 Å
Ca ×2 at 0.5719 0.1909 0.0066; neighbours 6 O at 2.28–2.41 Å
Si ×2 at 0.6405 0.0925 0.7190; neighbours 4 O at 1.59–1.66 Å
Si ×2 at 0.7279 0.5743 0.8209; neighbours 4 O at 1.62–1.65 Å
Si ×2 at 0.2869 0.3828 0.6956; neighbours 4 O at 1.61–1.66 Å
Si ×2 at 0.0752 0.0847 0.7215; neighbours 4 O at 1.59–1.64 Å
O ×2 at 0.7693 0.4124 0.3997; neighbours 1 Si at 1.61 Å, 1 Li at 2.00 Å, 2 Ca at 2.43 Å
O ×2 at 0.1441 0.2720 0.6534; neighbours 2 Si at 1.64 Å, 1 Ca at 2.88 Å
O ×2 at 0.2900 0.3509 0.8566; neighbours 1 Si at 1.61 Å, 1 Li at 1.93 Å, 2 Ca at 2.37–2.41 Å
O ×2 at 0.8430 0.1587 0.6974; neighbours 2 Si at 1.64 Å, 1 Li at 1.96 Å
O ×2 at 0.2763 0.4115 0.3401; neighbours 1 Si at 1.64 Å, 1 Li at 1.82 Å, 2 Ca at 2.33–2.35 Å
O ×2 at 0.3775 0.0115 0.3840; neighbours 1 Si at 1.60 Å, 3 Ca at 2.36–2.48 Å
O ×2 at 0.1325 0.9930 0.8809; neighbours 1 Si at 1.59 Å, 3 Ca at 2.38–2.46 Å
O ×2 at 0.3800 0.9979 0.1223; neighbours 1 Si at 1.59 Å, 3 Ca at 2.34–2.47 Å
O ×2 at 0.5059 0.6643 0.8413; neighbours 1 Si at 1.65 Å, 1 Li at 1.99 Å, 2 Ca at 2.28–2.36 Å
O ×2 at 0.1089 0.3180 0.1663; neighbours 1 Si at 1.64 Å, 2 Ca at 2.25–2.34 Å
O ×2 at 0.8652 0.0327 0.3745; neighbours 1 Si at 1.60 Å, 3 Ca at 2.33–2.50 Å
O ×2 at 0.4988 0.2932 0.6553; neighbours 2 Si at 1.66 Å, 1 Li at 2.14 Å, 1 Ca at 3.04 Å
O ×2 at 0.7803 0.3772 0.9343; neighbours 1 Si at 1.62 Å, 1 Li at 2.01 Å, 2 Ca at 2.29–2.31 Å
Volume 281.6 Å³ per formula unit, formation energy -1739 kcal/mol

RbGdP4O12
Space group P2_1/c (No. 14), 72 atoms in the conventional cell
Cell: a = 10.307 Å, b = 8.917 Å, c = 12.763 Å, β = 124.86 °
Rb ×4 at 0.7620 0.9315 0.9557; neighbours 12 O at 2.88–3.74 Å
Gd ×4 at 0.6841 0.2277 0.6832; neighbours 8 O at 2.31–2.45 Å
P ×4 at 0.8033 0.1065 0.4780; neighbours 4 O at 1.48–1.60 Å
P ×4 at 0.6143 0.5948 0.7598; neighbours 4 O at 1.48–1.60 Å
P ×4 at 0.3220 0.3280 0.8627; neighbours 4 O at 1.48–1.60 Å
P ×4 at 0.9770 0.9756 0.7245; neighbours 4 O at 1.48–1.60 Å
O ×4 at 0.1601 0.7910 0.5935; neighbours 1 P at 1.48 Å, 1 Gd at 2.40 Å, 1 Rb at 3.45 Å
O ×4 at 0.9639 0.4529 0.1036; neighbours 2 P at 1.60 Å
O ×4 at 0.0687 0.9137 0.2146; neighbours 1 P at 1.49 Å, 1 Gd at 2.45 Å, 2 Rb at 3.00–3.74 Å
O ×4 at 0.7252 0.7918 0.2472; neighbours 2 P at 1.60 Å, 1 Rb at 3.17 Å
O ×4 at 0.8472 0.8451 0.6605; neighbours 2 P at 1.60 Å, 1 Rb at 3.33 Å
O ×4 at 0.7375 0.5505 0.9052; neighbours 2 P at 1.59 Å, 1 Rb at 3.44 Å
O ×4 at 0.4262 0.2428 0.4898; neighbours 1 P at 1.48 Å, 1 Gd at 2.38 Å, 1 Rb at 2.94 Å
O ×4 at 0.4824 0.6810 0.7457; neighbours 1 P at 1.48 Å, 1 Gd at 2.39 Å, 2 Rb at 3.24–3.41 Å
O ×4 at 0.3000 0.8391 0.4842; neighbours 1 P at 1.48 Å, 1 Gd at 2.31 Å
O ×4 at 0.4250 0.5375 0.3237; neighbours 1 P at 1.48 Å, 1 Gd at 2.35 Å, 1 Rb at 2.88 Å
O ×4 at 0.1359 0.5927 0.3069; neighbours 1 P at 1.48 Å, 1 Gd at 2.40 Å, 1 Rb at 2.95 Å
O ×4 at 0.6323 0.9685 0.6705; neighbours 1 P at 1.48 Å, 1 Gd at 2.36 Å, 1 Rb at 3.10 Å
Volume 240.6 Å³ per formula unit, formation energy -1157 kcal/mol

* * *

# Relaxed crystal structures (±0.03 eV/atom)

### TbMo6S8
Space group R-3 (No. 148), 45 atoms in the conventional cell
Cell: a = 9.008 Å, c = 11.336 Å
Tb ×3 at 0.6667 0.3333 0.3333; neighbours 8 S at 2.71–2.94 Å
Mo ×18 at 0.3528 0.5076 0.0687; neighbours 5 S at 2.40–2.57 Å, 4 Mo at 2.65–2.70 Å
S ×6 at 0.3333 0.6667 0.9058; neighbours 3 Mo at 2.40 Å, 1 Tb at 2.71 Å
S ×18 at 0.2851 0.9572 0.0837; neighbours 4 Mo at 2.43–2.57 Å, 1 Tb at 2.94 Å
Volume 265.5 Å³ per formula unit, formation energy −1.039 eV/atom

---

### LiTiPO4
Space group Pnma (No. 62), 28 atoms in the conventional cell
Cell: a = 10.608 Å, b = 6.038 Å, c = 4.670 Å
Li ×4 at 0.5000 0.5000 0.5000; neighbours 6 O at 2.07–2.17 Å
Ti ×4 at 0.2232 0.2500 0.5215; neighbours 6 O at 2.13–2.27 Å
P ×4 at 0.4109 0.2500 0.0852; neighbours 4 O at 1.52–1.56 Å
O ×4 at 0.5904 0.7500 0.2394; neighbours 1 P at 1.52 Å, 2 Li at 2.16 Å, 1 Ti at 2.27 Å
O ×8 at 0.1602 0.9510 0.7176; neighbours 1 P at 1.56 Å, 2 Ti at 2.13–2.24 Å, 1 Li at 2.17 Å
O ×4 at 0.5435 0.2500 0.2140; neighbours 1 P at 1.53 Å, 2 Li at 2.07 Å, 1 Ti at 2.20 Å
Volume 74.8 Å³ per formula unit, formation energy −2.614 eV/atom